Crystal structures (calculated, from a machine-learned potential, ±0.03 eV/atom)

### Na2Nb4Si7Ge4S5O48
Space group P1 (No. 1), 210 atoms in the conventional cell
Cell: a = 8.429 Å, b = 14.724 Å, c = 21.952 Å, α = 89.05 °, β = 89.39 °, γ = 89.56 °
Na: neighbours 6 O at 2.24–2.98 Å
Nb: neighbours 6 O at 1.81–2.29 Å
Si: neighbours 4 O at 1.58–1.67 Å
Ge: neighbours 5 to 6 O at 1.73–2.14 Å
S: neighbours 4 O at 1.41–1.52 Å
O: neighbours 0 to 1 Si at 1.58–1.67 Å, 0 to 1 Ge at 1.73–2.14 Å, 0 to 1 Nb at 1.81–2.29 Å, 0 to 1 Na at 2.24–2.98 Å, 0 to 1 S at 1.41–1.52 Å
Volume 907.9 Å³ per formula unit, formation energy -2.317 eV/atom

### Na10Nb4Si11Ge4SO48
Space group P1 (No. 1), 234 atoms in the conventional cell
Cell: a = 8.703 Å, b = 15.081 Å, c = 21.693 Å, α = 89.77 °, β = 89.76 °, γ = 89.90 °
Na: neighbours 6 to 8 O at 2.29–3.03 Å
Nb: neighbours 6 O at 1.87–2.09 Å
Si: neighbours 4 O at 1.59–1.66 Å
Ge: neighbours 5 to 6 O at 1.77–2.23 Å
S: neighbours 4 O at 1.46–1.48 Å
O: neighbours 0 to 1 S at 1.46–1.48 Å, 0 to 1 Ge at 1.77–2.23 Å, 0 to 1 Si at 1.59–1.66 Å, 0 to 3 Na at 2.29–3.03 Å, 0 to 1 Nb at 1.87–2.09 Å
Volume 949.0 Å³ per formula unit, formation energy -2.644 eV/atom

### Na7NbSi6Ge3O24
Space group P1 (No. 1), 123 atoms in the conventional cell
Cell: a = 8.693 Å, b = 8.694 Å, c = 21.384 Å, α = 89.79 °, β = 89.94 °, γ = 60.09 °
Na: neighbours 6 to 8 O at 2.25–3.02 Å
Nb: neighbours 6 O at 1.87–2.03 Å
Si: neighbours 4 O at 1.58–1.66 Å
Ge: neighbours 6 O at 1.82–1.96 Å
O: neighbours 1 Si at 1.58–1.66 Å, 0 to 1 Ge at 1.82–1.96 Å, 1 to 3 Na at 2.25–3.02 Å, 0 to 1 Nb at 1.87–2.03 Å
Volume 467.0 Å³ per formula unit, formation energy -2.621 eV/atom

### Na3NbSi3GeO12
Space group Cc (No. 9), 240 atoms in the conventional cell
Cell: a = 15.192 Å, b = 8.738 Å, c = 21.606 Å, β = 90.44 °
Na ×4 at 0.0111 0.9535 0.5036; neighbours 6 O at 2.28–2.77 Å
Na ×4 at 0.1677 0.5049 0.1691; neighbours 6 O at 2.31–2.58 Å
Na ×4 at 0.3359 0.0044 0.8372; neighbours 6 O at 2.33–2.54 Å
Na ×4 at 0.3147 0.6848 0.7537; neighbours 8 O at 2.27–2.94 Å
Na ×4 at 0.0012 0.6334 0.7513; neighbours 8 O at 2.32–2.83 Å
Na ×4 at 0.3548 0.6796 0.4317; neighbours 7 O at 2.32–2.90 Å
Na ×4 at 0.1651 0.1361 0.4187; neighbours 8 O at 2.29–2.79 Å
Na ×4 at 0.0176 0.6971 0.0809; neighbours 8 O at 2.31–2.96 Å
Na ×4 at 0.3334 0.6386 0.0832; neighbours 8 O at 2.30–2.85 Å
Nb ×4 at 0.0012 0.9987 0.3554; neighbours 6 O at 1.86–2.03 Å
Nb ×4 at 0.1671 0.4954 0.0222; neighbours 6 O at 1.86–2.06 Å
Nb ×4 at 0.3314 0.9972 0.6898; neighbours 6 O at 1.87–2.05 Å
Si ×4 at 0.3520 0.3632 0.7479; neighbours 4 O at 1.60–1.63 Å
Si ×4 at 0.1411 0.8537 0.7512; neighbours 4 O at 1.60–1.63 Å
Si ×4 at 0.0071 0.2884 0.7448; neighbours 4 O at 1.60–1.64 Å
Si ×4 at 0.0196 0.3665 0.4137; neighbours 4 O at 1.60–1.64 Å
Si ×4 at 0.3090 0.3469 0.4150; neighbours 4 O at 1.61–1.63 Å
Si ×4 at 0.1711 0.7855 0.4135; neighbours 4 O at 1.59–1.64 Å
Si ×4 at 0.1849 0.8740 0.0781; neighbours 4 O at 1.60–1.64 Å
Si ×4 at 0.4736 0.8562 0.0850; neighbours 4 O at 1.60–1.63 Å
Si ×4 at 0.3359 0.2925 0.0837; neighbours 4 O at 1.62 Å
Ge ×4 at 0.4989 0.4987 0.6449; neighbours 6 O at 1.83–1.96 Å
Ge ×4 at 0.1648 0.4998 0.3103; neighbours 6 O at 1.82–1.94 Å
Ge ×4 at 0.3322 0.9980 0.9785; neighbours 6 O at 1.85–1.96 Å
O ×4 at 0.3954 0.4433 0.6876; neighbours 1 Si at 1.62 Å, 1 Ge at 1.89 Å, 2 Na at 2.54–2.83 Å
O ×4 at 0.0721 0.8933 0.6971; neighbours 1 Si at 1.60 Å, 1 Ge at 1.83 Å, 1 Na at 2.78 Å
O ×4 at 0.0117 0.1914 0.6815; neighbours 1 Si at 1.61 Å, 1 Ge at 1.87 Å, 1 Na at 2.38 Å
O ×4 at 0.1037 0.0884 0.3172; neighbours 1 Si at 1.62 Å, 1 Nb at 1.93 Å, 1 Na at 2.41 Å
O ×4 at 0.4166 0.6142 0.3078; neighbours 1 Si at 1.63 Å, 1 Nb at 1.93 Å, 2 Na at 2.83–2.90 Å
O ×4 at 0.4960 0.3314 0.3021; neighbours 1 Si at 1.63 Å, 1 Nb at 1.86 Å, 1 Na at 2.94 Å
O ×4 at 0.0634 0.4277 0.3507; neighbours 1 Si at 1.61 Å, 1 Ge at 1.89 Å, 1 Na at 2.40 Å
O ×4 at 0.2451 0.3766 0.3558; neighbours 1 Si at 1.62 Å, 1 Ge at 1.90 Å, 2 Na at 2.51–2.79 Å
O ×4 at 0.1820 0.6702 0.3570; neighbours 1 Si at 1.59 Å, 1 Ge at 1.82 Å
O ×4 at 0.2696 0.5710 0.9769; neighbours 1 Si at 1.63 Å, 1 Nb at 1.96 Å, 2 Na at 2.55–2.73 Å
O ×4 at 0.0881 0.6121 0.9713; neighbours 1 Si at 1.63 Å, 1 Nb at 1.92 Å, 2 Na at 2.71–2.74 Å
O ×4 at 0.1595 0.3152 0.9769; neighbours 1 Si at 1.64 Å, 1 Nb at 1.86 Å
O ×4 at 0.2266 0.9397 0.0152; neighbours 1 Si at 1.61 Å, 1 Ge at 1.87 Å, 1 Na at 2.37 Å
O ×4 at 0.4031 0.8805 0.0295; neighbours 1 Si at 1.62 Å, 1 Ge at 1.85 Å, 1 Na at 2.64 Å
O ×4 at 0.3477 0.1798 0.0250; neighbours 1 Si at 1.62 Å, 1 Ge at 1.89 Å, 2 Na at 2.36–2.85 Å
O ×4 at 0.4381 0.0633 0.6480; neighbours 1 Si at 1.63 Å, 1 Nb at 1.95 Å, 2 Na at 2.50–2.96 Å
O ×4 at 0.2545 0.0946 0.6347; neighbours 1 Si at 1.64 Å, 1 Nb at 1.87 Å, 1 Na at 2.85 Å
O ×4 at 0.3274 0.8034 0.6475; neighbours 1 Si at 1.62 Å, 1 Nb at 1.93 Å, 1 Na at 2.53 Å
O ×4 at 0.4828 0.3253 0.5931; neighbours 1 Si at 1.60 Å, 1 Ge at 1.90 Å, 2 Na at 2.28–2.30 Å
O ×4 at 0.0888 0.0552 0.5884; neighbours 1 Si at 1.60 Å, 1 Ge at 1.90 Å, 2 Na at 2.35–2.42 Å
O ×4 at 0.4221 0.5970 0.5838; neighbours 1 Si at 1.63 Å, 1 Ge at 1.96 Å, 3 Na at 2.31–2.54 Å
O ×4 at 0.0075 0.1795 0.4140; neighbours 1 Si at 1.64 Å, 1 Nb at 2.03 Å, 3 Na at 2.35–2.77 Å
O ×4 at 0.4051 0.4272 0.4096; neighbours 1 Si at 1.62 Å, 1 Nb at 1.98 Å, 2 Na at 2.38–2.59 Å
O ×4 at 0.0859 0.8968 0.4129; neighbours 1 Si at 1.62 Å, 1 Nb at 1.99 Å, 2 Na at 2.33–2.42 Å
O ×4 at 0.1528 0.3308 0.2525; neighbours 1 Si at 1.62 Å, 1 Ge at 1.94 Å, 3 Na at 2.32–2.46 Å
O ×4 at 0.2585 0.5552 0.2566; neighbours 1 Si at 1.60 Å, 1 Ge at 1.91 Å, 2 Na at 2.27–2.37 Å
O ×4 at 0.0900 0.5996 0.2521; neighbours 1 Si at 1.60 Å, 1 Ge at 1.90 Å, 2 Na at 2.31–2.44 Å
O ×4 at 0.1780 0.6869 0.0775; neighbours 1 Si at 1.64 Å, 1 Nb at 2.06 Å, 3 Na at 2.40–2.55 Å
O ×4 at 0.0674 0.4422 0.0756; neighbours 1 Si at 1.62 Å, 1 Nb at 1.97 Å, 2 Na at 2.36–2.58 Å
O ×4 at 0.2501 0.4041 0.0825; neighbours 1 Si at 1.63 Å, 1 Nb at 1.97 Å, 2 Na at 2.41–2.42 Å
O ×4 at 0.3152 0.8358 0.9216; neighbours 1 Si at 1.61 Å, 1 Ge at 1.89 Å, 2 Na at 2.29–2.37 Å
O ×4 at 0.4244 0.0606 0.9258; neighbours 1 Si at 1.60 Å, 1 Ge at 1.89 Å, 2 Na at 2.38–2.51 Å
O ×4 at 0.2602 0.1140 0.9193; neighbours 1 Si at 1.62 Å, 1 Ge at 1.96 Å, 3 Na at 2.32–2.62 Å
O ×4 at 0.3462 0.1781 0.7436; neighbours 1 Si at 1.62 Å, 1 Nb at 1.97 Å, 2 Na at 2.39–2.53 Å
O ×4 at 0.2393 0.9269 0.7461; neighbours 1 Si at 1.63 Å, 1 Nb at 1.96 Å, 2 Na at 2.41–2.54 Å
O ×4 at 0.4167 0.8905 0.7499; neighbours 1 Si at 1.64 Å, 1 Nb at 2.05 Å, 3 Na at 2.37–2.48 Å
Volume 239.0 Å³ per formula unit, formation energy -2.704 eV/atom

### Na2NdGeO5
Space group Pnma (No. 62), 36 atoms in the conventional cell
Cell: a = 9.474 Å, b = 7.450 Å, c = 6.716 Å
Na ×8 at 0.3231 0.0364 0.3761; neighbours 8 O at 2.40–2.98 Å
Nd ×4 at 0.4579 0.2500 0.8800; neighbours 8 O at 2.35–2.56 Å
Ge ×4 at 0.5943 0.2500 0.3219; neighbours 4 O at 1.74 Å
O ×8 at 0.5636 0.0663 0.1654; neighbours 1 Ge at 1.75 Å, 2 Nd at 2.38–2.56 Å, 2 Na at 2.48–2.69 Å
O ×4 at 0.4804 0.2500 0.5246; neighbours 1 Ge at 1.74 Å, 1 Nd at 2.40 Å, 4 Na at 2.40–2.91 Å
O ×4 at 0.7715 0.2500 0.3893; neighbours 1 Ge at 1.74 Å, 1 Nd at 2.35 Å, 4 Na at 2.44–2.80 Å
O ×4 at 0.7136 0.2500 0.7828; neighbours 4 Na at 2.41–2.98 Å, 2 Nd at 2.51–2.56 Å
Volume 118.5 Å³ per formula unit, formation energy -2.343 eV/atom

### Na3Ni2Ge3O12
Space group Ia-3d (No. 230), 160 atoms in the conventional cell
Cell: a = 11.934 Å
Na ×24 at 0.8750 0.0000 0.7500; neighbours 8 O at 2.34–2.44 Å
Ni ×16 at 0.5000 0.0000 0.5000; neighbours 6 O at 1.87 Å
Ge ×24 at 0.5000 0.2500 0.1250; neighbours 4 O at 1.76 Å
O ×96 at 0.8545 0.9669 0.5489; neighbours 1 Ge at 1.76 Å, 1 Ni at 1.87 Å, 2 Na at 2.34–2.44 Å
Volume 212.5 Å³ per formula unit, formation energy -1.462 eV/atom

### Na2Ge2O5
Space group Pbcn (No. 60), 36 atoms in the conventional cell
Cell: a = 6.541 Å, b = 4.971 Å, c = 16.108 Å
Na ×8 at 0.6010 0.7320 0.5567; neighbours 5 O at 2.28–2.68 Å
Ge ×8 at 0.6009 0.1980 0.8448; neighbours 4 O at 1.70–1.77 Å
O ×4 at 0.5000 0.2949 0.7500; neighbours 2 Ge at 1.73 Å
O ×8 at 0.5534 0.2653 0.5727; neighbours 1 Ge at 1.70 Å, 4 Na at 2.28–2.68 Å
O ×8 at 0.6551 0.8497 0.8497; neighbours 2 Ge at 1.77 Å, 1 Na at 2.33 Å
Volume 131.0 Å³ per formula unit, formation energy -2.036 eV/atom

### Na4GeO4
Space group P-1 (No. 2), 18 atoms in the conventional cell
Cell: a = 5.655 Å, b = 5.662 Å, c = 8.544 Å, α = 81.38 °, β = 71.38 °, γ = 68.11 °
Na ×2 at 0.9804 0.2340 0.0642; neighbours 5 O at 2.33–2.47 Å
Na ×2 at 0.4474 0.7401 0.1036; neighbours 5 O at 2.34–2.48 Å
Na ×2 at 0.8923 0.7732 0.3207; neighbours 4 O at 2.31–2.35 Å
Na ×2 at 0.2592 0.7425 0.5126; neighbours 4 O at 2.27–2.32 Å
Ge ×2 at 0.3428 0.2211 0.2552; neighbours 4 O at 1.75–1.77 Å
O ×2 at 0.3381 0.9690 0.8612; neighbours 1 Ge at 1.77 Å, 5 Na at 2.33–2.48 Å
O ×2 at 0.7957 0.5264 0.8752; neighbours 1 Ge at 1.77 Å, 5 Na at 2.33–2.37 Å
O ×2 at 0.8592 0.9689 0.6951; neighbours 1 Ge at 1.76 Å, 5 Na at 2.31–2.47 Å
O ×2 at 0.6474 0.6553 0.5726; neighbours 1 Ge at 1.75 Å, 3 Na at 2.27–2.31 Å
Volume 120.2 Å³ per formula unit, formation energy -1.988 eV/atom